Crystal structures (computed, ±0.05 eV/atom)

### Na10Mg4In4Si3S9O48
Space group P1 (No. 1), 234 atoms in the conventional cell
Cell: a = 8.829 Å, b = 15.286 Å, c = 22.079 Å, α = 89.30 °, β = 89.63 °, γ = 89.60 °
Na: neighbours 5 to 8 O at 2.23–3.05 Å
Mg: neighbours 6 O at 1.90–2.36 Å
In: neighbours 6 O at 1.96–2.36 Å
Si: neighbours 4 O at 1.59–1.67 Å
S: neighbours 4 O at 1.44–1.50 Å
O: neighbours 0 to 1 S at 1.44–1.50 Å, 0 to 1 Mg at 1.90–2.36 Å, 0 to 3 Na at 2.23–3.05 Å, 0 to 1 Si at 1.59–1.67 Å, 0 to 1 In at 1.96–2.36 Å
Volume 993.2 Å³ per formula unit, formation energy -2.157 eV/atom

### Li3WN2
Space group P2_1/m (No. 11), 12 atoms in the conventional cell
Cell: a = 4.812 Å, b = 6.277 Å, c = 4.818 Å, β = 94.04 °
Li ×4 at 0.3319 0.4915 0.2145
Li ×2 at 0.1821 0.7500 0.8111
W ×2 at 0.8474 0.7500 0.3143
N ×2 at 0.4449 0.2500 0.9485
N ×2 at 0.0000 0.5000 0.5000
Volume 72.6 Å³ per formula unit, formation energy -0.428 eV/atom

### LiMnF4
Space group P2_1/c (No. 14), 24 atoms in the conventional cell
Cell: a = 5.749 Å, b = 4.546 Å, c = 9.953 Å, β = 92.21 °
Li ×2 at 0.0000 0.5000 0.5000
Li ×2 at 0.5000 0.5000 0.5000
Mn ×4 at 0.2489 0.9670 0.7394
F ×4 at 0.2521 0.7395 0.5896
F ×4 at 0.0208 0.2178 0.6661
F ×4 at 0.5176 0.2423 0.6727
F ×4 at 0.7564 0.6710 0.6020
Volume 65.0 Å³ per formula unit, formation energy -2.908 eV/atom